## Relaxed crystal structures (calculated, from a machine-learned potential, ±5 kJ/mol per atom)

RbMg14Ti
Space group Amm2 (No. 38), 32 atoms in the conventional cell
Cell: a = 10.468 Å, b = 6.548 Å, c = 11.328 Å
Rb ×2; neighbours 14 Mg at 3.21–4.39 Å, 2 Ti at 3.30 Å
Mg ×2; neighbours 12 Mg at 3.15–3.29 Å
Mg ×2; neighbours 12 Mg at 3.12–3.31 Å
Mg ×4; neighbours 2 Ti at 3.05–3.50 Å, 8 Mg at 3.17–3.45 Å, 2 Rb at 3.21–3.34 Å
Mg ×4; neighbours 12 Mg at 3.06–3.40 Å
Mg ×8; neighbours 10 Mg at 3.15–3.40 Å, 1 Ti at 3.22 Å, 1 Rb at 3.40 Å
Mg ×4; neighbours 1 Ti at 3.15 Å, 11 Mg at 3.18–3.37 Å, 2 Rb at 4.39 Å
Mg ×4; neighbours 11 Mg at 3.06–3.45 Å, 1 Rb at 3.32 Å
Ti ×2; neighbours 10 Mg at 3.05–3.50 Å, 2 Rb at 3.30 Å
Volume 388.3 Å³ per formula unit, formation energy 323 kJ/mol

---

RbMg6Ti
Space group P4/mmm (No. 123), 8 atoms in the conventional cell
Cell: a = 7.966 Å, c = 3.321 Å
Rb ×1; neighbours 2 Rb at 3.32 Å, 12 Mg at 3.67–3.98 Å
Mg ×2; neighbours 10 Mg at 3.30–3.32 Å, 2 Rb at 3.98 Å
Mg ×4; neighbours 2 Ti at 2.89 Å, 8 Mg at 3.30–3.34 Å, 2 Rb at 3.67 Å
Ti ×1; neighbours 8 Mg at 2.89 Å, 2 Ti at 3.32 Å
Volume 210.8 Å³ per formula unit, formation energy 203 kJ/mol
Same arrangement of atoms: CsMg6V, CsMg6Cr

---

RbMg14V
Space group Amm2 (No. 38), 32 atoms in the conventional cell
Cell: a = 10.561 Å, b = 6.493 Å, c = 11.257 Å
Rb ×2; neighbours 14 Mg at 3.19–4.36 Å, 2 V at 3.27 Å
Mg ×2; neighbours 12 Mg at 3.16–3.34 Å
Mg ×2; neighbours 12 Mg at 3.10–3.30 Å
Mg ×4; neighbours 2 V at 3.02–3.49 Å, 8 Mg at 3.17–3.50 Å, 2 Rb at 3.19–3.31 Å
Mg ×4; neighbours 12 Mg at 3.05–3.36 Å
Mg ×8; neighbours 10 Mg at 3.14–3.36 Å, 1 V at 3.25 Å, 1 Rb at 3.42 Å
Mg ×4; neighbours 1 V at 3.12 Å, 11 Mg at 3.18–3.36 Å, 2 Rb at 4.36 Å
Mg ×4; neighbours 11 Mg at 3.05–3.50 Å, 1 Rb at 3.33 Å
V ×2; neighbours 10 Mg at 3.02–3.49 Å, 2 Rb at 3.27 Å
Volume 385.9 Å³ per formula unit, formation energy 362 kJ/mol

---

RbMg6V
Space group P4/mmm (No. 123), 8 atoms in the conventional cell
Cell: a = 7.984 Å, c = 3.261 Å
Rb ×1; neighbours 2 Rb at 3.26 Å, 12 Mg at 3.71–3.99 Å
Mg ×2; neighbours 10 Mg at 3.26–3.30 Å, 2 Rb at 3.99 Å
Mg ×4; neighbours 2 V at 2.83 Å, 8 Mg at 3.26–3.30 Å, 2 Rb at 3.71 Å
V ×1; neighbours 8 Mg at 2.83 Å, 2 V at 3.26 Å
Volume 207.9 Å³ per formula unit, formation energy 233 kJ/mol

---

RbMg6W
Space group P4/mmm (No. 123), 8 atoms in the conventional cell
Cell: a = 6.702 Å, c = 4.325 Å
Rb ×1; neighbours 12 Mg at 3.35–3.51 Å, 2 Rb at 4.32 Å, 4 W at 4.74 Å
Mg ×2; neighbours 8 Mg at 3.23 Å, 2 W at 3.35 Å, 2 Rb at 3.35 Å
Mg ×4; neighbours 6 Mg at 2.80–3.23 Å, 2 W at 2.93 Å, 2 Rb at 3.51 Å
W ×1; neighbours 12 Mg at 2.93–3.35 Å, 4 Rb at 4.74 Å
Volume 194.3 Å³ per formula unit, formation energy 395 kJ/mol
Same arrangement of atoms: BaMg6Hf

---

RbMg14W
Space group P4/mmm (No. 123), 16 atoms in the conventional cell
Cell: a = 6.597 Å, c = 8.479 Å
Rb ×1; neighbours 14 Mg at 3.30–4.24 Å, 4 W at 4.66 Å
Mg ×1; neighbours 12 Mg at 3.30–3.33 Å, 2 Rb at 4.24 Å
Mg ×1; neighbours 12 Mg at 3.00–3.30 Å
Mg ×2; neighbours 8 Mg at 3.15 Å, 2 W at 3.30 Å, 2 Rb at 3.30 Å
Mg ×2; neighbours 12 Mg at 3.17–3.30 Å
Mg ×8; neighbours 1 W at 2.98 Å, 8 Mg at 2.99–3.33 Å, 1 Rb at 3.31 Å
W ×1; neighbours 12 Mg at 2.98–3.30 Å, 4 Rb at 4.66 Å
Volume 369.0 Å³ per formula unit, formation energy 412 kJ/mol
Same arrangement of atoms: KMg14Hf, RbMg14Nb

---

RbMg6Y
Space group P-6m2 (No. 187), 8 atoms in the conventional cell
Cell: a = 6.969 Å, c = 5.354 Å
Rb ×1; neighbours 12 Mg at 3.47–3.48 Å, 6 Y at 4.83 Å, 2 Rb at 5.35 Å
Y ×1; neighbours 12 Mg at 3.35–3.49 Å, 6 Rb at 4.83 Å
Mg ×3; neighbours 6 Mg at 3.15–3.30 Å, 2 Rb at 3.47 Å, 2 Y at 3.49 Å
Mg ×3; neighbours 8 Mg at 3.30–3.49 Å, 2 Y at 3.35 Å, 2 Rb at 3.48 Å
Volume 225.1 Å³ per formula unit, formation energy 106 kJ/mol

---

RbMg14Y
Space group P-6m2 (No. 187), 16 atoms in the conventional cell
Cell: a = 6.705 Å, c = 10.514 Å
Rb ×1; neighbours 12 Mg at 3.35–3.40 Å
Y ×1; neighbours 12 Mg at 3.23–3.35 Å
Mg ×3; neighbours 10 Mg at 3.15–3.40 Å, 2 Y at 3.35 Å
Mg ×3; neighbours 10 Mg at 3.25–3.46 Å, 2 Rb at 3.35 Å
Mg ×6; neighbours 10 Mg at 3.15–3.49 Å, 1 Y at 3.23 Å, 1 Rb at 3.40 Å
Mg ×2; neighbours 12 Mg at 3.29–3.36 Å
Volume 409.4 Å³ per formula unit, formation energy 175 kJ/mol
Same arrangement of atoms: Mg14FeZn, KMg14Sn, Mg14HfNb, Mg14NiCu